# Crystal structures (calculated, ±0.05 eV/atom)

Ge3Bi2Te6
Space group R3m (No. 160), 33 atoms in the conventional cell
Cell: a = 4.202 Å, c = 63.452 Å
Ge ×3 at 0.0000 0.0000 0.5457; neighbours 3 Te at 2.80 Å
Ge ×3 at 0.0000 0.0000 0.4573; neighbours 3 Te at 2.81 Å
Ge ×3 at 0.6667 0.3333 0.6019; neighbours 3 Te at 2.82 Å
Bi ×3 at 0.3333 0.6667 0.6629; neighbours 6 Te at 3.07–3.20 Å
Bi ×3 at 0.3333 0.6667 0.3961; neighbours 6 Te at 3.05–3.23 Å
Te ×3 at 0.3333 0.6667 0.5793; neighbours 3 Ge at 2.82 Å
Te ×3 at 0.3333 0.6667 0.4795; neighbours 3 Ge at 2.81 Å
Te ×3 at 0.0000 0.0000 0.6334; neighbours 3 Bi at 3.07 Å
Te ×3 at 0.0000 0.0000 0.3625; neighbours 6 Bi at 3.20–3.23 Å
Te ×3 at 0.6667 0.3333 0.5235; neighbours 3 Ge at 2.80 Å
Te ×3 at 0.6667 0.3333 0.4252; neighbours 3 Bi at 3.05 Å
Volume 323.4 Å³ per formula unit, formation energy -0.094 eV/atom
Same arrangement of atoms: Ge3Sb2Te6

ErH9C5N2O8
Space group C2 (No. 5), 50 atoms in the conventional cell
Cell: a = 11.215 Å, b = 7.000 Å, c = 6.470 Å, β = 108.83 °
Er ×2 at 0.5000 0.5016 0.5000; neighbours 8 O at 2.28–2.39 Å
H ×4 at 0.2789 0.0769 0.9020; neighbours 1 N at 1.02 Å
H ×4 at 0.3743 0.8800 0.0269; neighbours 1 N at 1.01 Å
H ×4 at 0.6903 0.8665 0.3868; neighbours 1 C at 1.10 Å
H ×2 at 0.5000 0.4181 0.0000; neighbours 1 C at 1.09 Å
H ×4 at 0.4873 0.0426 0.3182; neighbours 1 C at 1.09 Å
C ×4 at 0.7403 0.7974 0.5431; neighbours 1 H at 1.10 Å, 2 O at 1.24–1.26 Å
C ×2 at 0.5000 0.5736 0.0000; neighbours 1 H at 1.09 Å, 2 O at 1.26 Å
C ×4 at 0.4103 0.1197 0.2002; neighbours 1 H at 1.09 Å, 1 O at 1.25 Å, 1 N at 1.31 Å
N ×4 at 0.3480 0.0181 0.0293; neighbours 2 H at 1.01 Å, 1 C at 1.31 Å
O ×4 at 0.3544 0.3318 0.6318; neighbours 1 C at 1.24 Å, 1 Er at 2.39 Å
O ×4 at 0.6764 0.6875 0.6215; neighbours 1 C at 1.26 Å, 1 Er at 2.28 Å
O ×4 at 0.4974 0.6582 0.1705; neighbours 1 C at 1.26 Å, 1 Er at 2.39 Å
O ×4 at 0.3865 0.2892 0.2311; neighbours 1 C at 1.25 Å, 1 Er at 2.33 Å
Volume 240.3 Å³ per formula unit, formation energy -1.095 eV/atom